Crystal structures (calculated, ±0.05 eV per atom)

### H30S2O21
Space group P1 (No. 1), 53 atoms in the conventional cell
Cell: a = 6.381 Å, b = 6.626 Å, c = 13.431 Å, α = 75.92 °, β = 85.98 °, γ = 73.16 °
H ×1 at 0.7403 0.4910 0.5953
H ×1 at 0.7359 0.0917 0.4025
H ×1 at 0.8571 0.1368 0.5917
H ×1 at 0.8557 0.7346 0.4085
H ×1 at 0.0789 0.3571 0.6175
H ×1 at 0.0775 0.9787 0.3824
H ×1 at 0.3615 0.3686 0.3489
H ×1 at 0.3602 0.7151 0.6514
H ×1 at 0.7010 0.8402 0.6222
H ×1 at 0.7017 0.4659 0.3787
H ×1 at 0.7964 0.3817 0.7105
H ×1 at 0.7967 0.0952 0.2879
H ×1 at 0.2755 0.7911 0.8104
H ×1 at 0.2754 0.6032 0.1901
H ×1 at 0.2349 0.5814 0.8791
H ×1 at 0.2345 0.4612 0.1216
H ×1 at 0.0085 0.3206 0.9996
H ×1 at 0.5618 0.4980 0.8271
H ×1 at 0.5620 0.3276 0.1721
H ×1 at 0.3699 0.8223 0.5363
H ×1 at 0.3722 0.3585 0.4644
H ×1 at 0.7830 0.3408 0.8845
H ×1 at 0.7825 0.2278 0.1140
H ×1 at 0.0484 0.0757 0.9996
H ×1 at 0.9039 0.7829 0.9337
H ×1 at 0.9043 0.7174 0.0668
H ×1 at 0.7577 0.6852 0.8404
H ×1 at 0.7582 0.5276 0.1599
H ×1 at 0.8386 0.8742 0.7801
H ×1 at 0.8394 0.6561 0.2207
S ×1 at 0.3644 0.9171 0.2847
S ×1 at 0.3651 0.1988 0.7157
O ×1 at 0.7230 0.2768 0.1758
O ×1 at 0.7228 0.4511 0.8230
O ×1 at 0.8312 0.0081 0.3585
O ×1 at 0.8325 0.3632 0.6402
O ×1 at 0.2173 0.8737 0.2171
O ×1 at 0.2176 0.0886 0.7828
O ×1 at 0.4606 0.3556 0.4029
O ×1 at 0.4588 0.7568 0.5976
O ×1 at 0.8813 0.0183 0.5568
O ×1 at 0.8796 0.5821 0.4441
O ×1 at 0.8450 0.8458 0.6397
O ×1 at 0.8457 0.4890 0.3616
O ×1 at 0.2438 0.3307 0.6097
O ×1 at 0.2423 0.9441 0.3905
O ×1 at 0.1319 0.5148 0.0003
O ×1 at 0.2964 0.6391 0.8125
O ×1 at 0.2965 0.4531 0.1882
O ×1 at 0.9348 0.2082 0.9994
O ×1 at 0.0015 0.7384 0.0003
O ×1 at 0.7757 0.8248 0.8463
O ×1 at 0.7762 0.6727 0.1545
Volume 527.2 Å³ per formula unit, formation energy -48.74 eV per formula unit

### Sc2H10S3O17
Space group P1 (No. 1), 64 atoms in the conventional cell
Cell: a = 7.282 Å, b = 8.639 Å, c = 12.100 Å, α = 78.86 °, β = 81.63 °, γ = 88.04 °
Sc: neighbours 6 to 7 O at 2.00–2.28 Å, 0 to 2 H at 2.39–2.42 Å
H: neighbours 0 to 1 O at 0.97–1.01 Å, 0 to 1 H at 0.74 Å, 0 to 1 Sc at 2.39–2.42 Å
S: neighbours 4 O at 1.42–1.54 Å
O: neighbours 0 to 2 H at 0.97–1.01 Å, 0 to 1 O at 1.45 Å, 0 to 1 S at 1.42–1.54 Å, 0 to 2 Sc at 2.00–2.28 Å
Volume 369.5 Å³ per formula unit, formation energy -46.23 eV per formula unit

### SmHSO5
Space group P2_1/c (No. 14), 32 atoms in the conventional cell
Cell: a = 4.428 Å, b = 12.295 Å, c = 6.936 Å, β = 111.35 °
Sm ×4 at 0.6641 0.5634 0.8024
H ×4 at 0.7091 0.3449 0.9753
S ×4 at 0.9081 0.8539 0.8881
O ×4 at 0.2654 0.5846 0.9579
O ×4 at 0.9742 0.9036 0.7148
O ×4 at 0.7302 0.7526 0.8198
O ×4 at 0.6986 0.9314 0.9505
O ×4 at 0.2047 0.8341 0.0642
Volume 87.9 Å³ per formula unit, formation energy -18.91 eV per formula unit